## Relaxed crystal structure (computed, machine-learned potential, ±0.03 eV per atom)

### BeHoO3
Space group Cmm2 (No. 35), 10 atoms in the conventional cell
Cell: a = 4.343 Å, b = 5.051 Å, c = 4.460 Å
Ho ×2 at 0.0000 0.5000 0.9088; neighbours 8 O at 2.28–2.62 Å
Be ×2 at 0.0000 0.0000 0.4243; neighbours 5 O at 1.60–1.76 Å
O ×2 at 0.0000 0.0000 0.0654; neighbours 1 Be at 1.60 Å, 4 Ho at 2.28–2.62 Å
O ×4 at 0.7500 0.2500 0.5508; neighbours 2 Be at 1.76 Å, 2 Ho at 2.31 Å
Volume 48.9 Å³ per formula unit, formation energy -14.31 eV per formula unit